Crystal structures (calculated, machine-learned potential, ±0.05 eV per atom)

NiTi2Se4
Space group C2/m (No. 12), 14 atoms in the conventional cell
Cell: a = 13.244 Å, b = 3.549 Å, c = 6.153 Å, β = 117.16 °
Ti ×4 at 0.2476 0.5000 0.7345; neighbours 6 Se at 2.54–2.59 Å
Ni ×2 at 0.5000 0.5000 0.0000; neighbours 6 Se at 2.49–2.50 Å
Se ×4 at 0.1228 0.5000 0.9566; neighbours 2 Ni at 2.50 Å, 3 Ti at 2.58 Å
Se ×4 at 0.3845 0.5000 0.5485; neighbours 1 Ni at 2.49 Å, 3 Ti at 2.54 Å
Volume 128.7 Å³ per formula unit, formation energy -7.68 eV per formula unit

---

Mo4H8N2O13
Space group P-1 (No. 2), 54 atoms in the conventional cell
Cell: a = 8.238 Å, b = 8.245 Å, c = 10.149 Å, α = 104.72 °, β = 105.80 °, γ = 109.02 °
Mo ×2 at 0.2248 0.5371 0.0350; neighbours 6 O at 1.71–2.42 Å
Mo ×2 at 0.9414 0.1201 0.7253; neighbours 6 O at 1.69–2.30 Å
Mo ×2 at 0.9180 0.5046 0.7070; neighbours 6 O at 1.70–2.32 Å
Mo ×2 at 0.7778 0.8562 0.9522; neighbours 6 O at 1.69–2.24 Å
H ×2 at 0.7660 0.1423 0.3369; neighbours 1 N at 1.03 Å
H ×2 at 0.4208 0.0612 0.7512; neighbours 1 N at 1.02 Å
H ×2 at 0.3906 0.9187 0.5872; neighbours 1 N at 1.02 Å
H ×2 at 0.4441 0.8623 0.7336; neighbours 1 N at 1.03 Å
H ×2 at 0.6549 0.5330 0.4566; neighbours 1 N at 1.02 Å
H ×2 at 0.6869 0.7544 0.4936; neighbours 1 N at 1.03 Å
H ×2 at 0.8110 0.6701 0.4106; neighbours 1 N at 1.03 Å
H ×2 at 0.4175 0.3964 0.6800; neighbours 1 N at 1.02 Å
N ×2 at 0.6274 0.0740 0.3164; neighbours 4 H at 1.02 Å
N ×2 at 0.6839 0.6406 0.4207; neighbours 4 H at 1.02 Å
O ×2 at 0.9305 0.0213 0.8838; neighbours 3 Mo at 1.94–2.22 Å
O ×2 at 0.2186 0.3015 0.9268; neighbours 3 Mo at 1.95–2.30 Å
O ×2 at 0.4505 0.6604 0.1591; neighbours 1 Mo at 1.71 Å
O ×2 at 0.0224 0.6589 0.6388; neighbours 1 Mo at 1.70 Å
O ×2 at 0.9027 0.3532 0.8655; neighbours 4 Mo at 1.92–2.42 Å
O ×2 at 0.8745 0.6441 0.8611; neighbours 3 Mo at 1.89–2.24 Å
O ×2 at 0.0517 0.0063 0.6495; neighbours 1 Mo at 1.69 Å
O ×2 at 0.2828 0.0018 0.9394; neighbours 1 Mo at 1.69 Å
O ×2 at 0.0053 0.3139 0.6535; neighbours 2 Mo at 1.90–1.95 Å
O ×2 at 0.7089 0.9909 0.6126; neighbours 1 Mo at 1.72 Å
O ×2 at 0.6925 0.3838 0.5768; neighbours 1 Mo at 1.73 Å
O ×2 at 0.2090 0.6231 0.8952; neighbours 2 Mo at 1.73–2.32 Å
O ×2 at 0.4212 0.2683 0.2060; neighbours 1 Mo at 1.72 Å
Volume 290.4 Å³ per formula unit, formation energy -38.54 eV per formula unit

---

Tm2Pt2O7
Space group Fd-3m (No. 227), 88 atoms in the conventional cell, origin choice 2
Cell: a = 10.075 Å
Tm ×16 at 0.2500 0.7500 0.5000; neighbours 8 O at 2.18–2.39 Å
Pt ×16 at 0.5000 0.5000 0.5000; neighbours 6 O at 2.01 Å
O ×48 at 0.8415 0.6250 0.6250; neighbours 2 Pt at 2.01 Å, 2 Tm at 2.39 Å
O ×8 at 0.1250 0.1250 0.1250; neighbours 4 Tm at 2.18 Å
Volume 127.8 Å³ per formula unit, formation energy -24.95 eV per formula unit
Same arrangement of atoms: La2Sn2O7, Er2Hf2O7, Dy2Sn2O7, Tb2Ti2O7